## Crystal structures (calculated, ±0.03 eV/atom)

### Li4FeW3O12
Space group P1 (No. 1), 20 atoms in the conventional cell
Cell: a = 5.041 Å, b = 5.367 Å, c = 7.453 Å, α = 85.48 °, β = 89.89 °, γ = 89.96 °
Li ×1 at 0.9995 0.5627 0.3047; neighbours 6 O at 1.94–2.39 Å
Li ×1 at 0.4880 0.0879 0.7761; neighbours 6 O at 1.95–2.48 Å
Li ×1 at 0.9985 0.4559 0.7206; neighbours 3 O at 1.93–1.98 Å
Li ×1 at 0.5129 0.0967 0.3070; neighbours 6 O at 1.96–2.20 Å
Fe ×1 at 0.5005 0.5115 0.4978; neighbours 6 O at 1.95–2.11 Å
W ×1 at 0.0109 0.0036 0.0202; neighbours 6 O at 1.79–2.11 Å
W ×1 at 0.9876 0.9952 0.5228; neighbours 6 O at 1.82–2.20 Å
W ×1 at 0.5031 0.5120 0.9970; neighbours 6 O at 1.85–2.03 Å
O ×1 at 0.7043 0.8134 0.4272; neighbours 1 W at 1.90 Å, 1 Fe at 1.95 Å, 2 Li at 1.96–2.25 Å
O ×1 at 0.8689 0.0002 0.7539; neighbours 2 W at 1.82–2.11 Å, 1 Li at 1.99 Å
O ×1 at 0.7057 0.1945 0.0589; neighbours 2 W at 1.88–2.01 Å, 2 Li at 2.12–2.48 Å
O ×1 at 0.8119 0.2907 0.4351; neighbours 1 W at 1.89 Å, 2 Li at 1.94–2.11 Å, 1 Fe at 2.04 Å
O ×1 at 0.1966 0.2945 0.9275; neighbours 2 W at 1.90–2.03 Å, 2 Li at 1.98–2.20 Å
O ×1 at 0.6160 0.4819 0.7581; neighbours 1 W at 1.89 Å, 2 Li at 1.95–2.21 Å, 1 Fe at 2.02 Å
O ×1 at 0.3770 0.4794 0.2305; neighbours 1 W at 1.85 Å, 2 Li at 2.04–2.20 Å, 1 Fe at 2.11 Å
O ×1 at 0.8080 0.7001 0.0575; neighbours 2 W at 1.91 Å, 1 Li at 2.16 Å
O ×1 at 0.1715 0.6876 0.5472; neighbours 1 W at 1.89 Å, 2 Li at 1.93–2.16 Å, 1 Fe at 1.96 Å
O ×1 at 0.3063 0.8099 0.9318; neighbours 2 W at 1.91–1.96 Å, 1 Li at 2.03 Å
O ×1 at 0.1346 0.9887 0.2454; neighbours 2 W at 1.79–2.20 Å, 2 Li at 2.06–2.39 Å
O ×1 at 0.2985 0.1761 0.5521; neighbours 1 W at 1.87 Å, 2 Li at 1.95–2.19 Å, 1 Fe at 2.08 Å
Volume 201.0 Å³ per formula unit, formation energy -2.229 eV/atom

---

### LiY2Fe4O8
Space group P1 (No. 1), 15 atoms in the conventional cell
Cell: a = 5.753 Å, b = 5.940 Å, c = 6.076 Å, α = 104.90 °, β = 111.17 °, γ = 109.16 °
Li ×1 at 0.3898 0.8675 0.5110; neighbours 4 O at 1.84–1.88 Å
Y ×1 at 0.6799 0.3163 0.9509; neighbours 7 O at 2.24–2.42 Å
Y ×1 at 0.3628 0.7326 0.0513; neighbours 7 O at 2.24–2.46 Å
Fe ×1 at 0.9992 0.0174 0.5228; neighbours 6 O at 1.95–2.37 Å
Fe ×1 at 0.9538 0.9563 0.9893; neighbours 4 O at 1.91–2.16 Å
Fe ×1 at 0.9987 0.4984 0.5005; neighbours 6 O at 2.09–2.21 Å
Fe ×1 at 0.4798 0.4409 0.4574; neighbours 5 O at 2.01–2.24 Å
O ×1 at 0.7791 0.0300 0.7026; neighbours 1 Li at 1.85 Å, 2 Fe at 1.91–1.95 Å, 1 Y at 2.33 Å
O ×1 at 0.7773 0.0881 0.2229; neighbours 3 Fe at 2.05–2.17 Å, 2 Y at 2.24–2.42 Å
O ×1 at 0.1759 0.5181 0.2553; neighbours 1 Li at 1.88 Å, 2 Fe at 2.01–2.09 Å, 2 Y at 2.28–2.41 Å
O ×1 at 0.2971 0.3954 0.7218; neighbours 3 Fe at 2.01–2.24 Å, 2 Y at 2.25–2.41 Å
O ×1 at 0.2691 0.9243 0.7527; neighbours 1 Li at 1.84 Å, 2 Fe at 2.02–2.21 Å, 2 Y at 2.31–2.38 Å
O ×1 at 0.2684 0.0316 0.3047; neighbours 1 Li at 1.86 Å, 3 Fe at 1.92–2.37 Å, 1 Y at 2.38 Å
O ×1 at 0.8552 0.5622 0.7709; neighbours 3 Fe at 2.03–2.13 Å, 2 Y at 2.24–2.46 Å
O ×1 at 0.7137 0.6209 0.2858; neighbours 3 Fe at 2.08–2.16 Å, 2 Y at 2.25–2.42 Å
Volume 165.5 Å³ per formula unit, formation energy -2.321 eV/atom

---

### LiZnFe4O8
Space group Cm (No. 8), 28 atoms in the conventional cell
Cell: a = 10.265 Å, b = 5.835 Å, c = 5.879 Å, β = 124.80 °
Li ×2 at 0.9980 0.0000 0.0110; neighbours 4 O at 1.90–1.99 Å
Zn ×2 at 0.6261 0.0000 0.8765; neighbours 6 O at 2.03–2.09 Å
Fe ×2 at 0.7497 0.5000 0.7386; neighbours 4 O at 1.87–1.92 Å
Fe ×4 at 0.8738 0.7578 0.3705; neighbours 6 O at 1.92–2.06 Å
Fe ×2 at 0.6327 0.0000 0.3743; neighbours 6 O at 1.82–2.21 Å
O ×4 at 0.6176 0.2329 0.5977; neighbours 3 Fe at 1.92–2.06 Å, 1 Zn at 2.09 Å
O ×2 at 0.8798 0.5000 0.6103; neighbours 3 Fe at 1.87–2.04 Å, 1 Zn at 2.08 Å
O ×2 at 0.8704 0.5000 0.1312; neighbours 4 Fe at 1.90–2.21 Å
O ×4 at 0.6356 0.2243 0.1622; neighbours 2 Fe at 1.82–2.02 Å, 1 Li at 1.99 Å, 1 Zn at 2.09 Å
O ×2 at 0.8727 0.0000 0.6056; neighbours 1 Li at 1.96 Å, 3 Fe at 1.98–2.02 Å
O ×2 at 0.8666 0.0000 0.1420; neighbours 1 Li at 1.90 Å, 2 Fe at 1.92 Å, 1 Zn at 2.03 Å
Volume 144.6 Å³ per formula unit, formation energy -1.672 eV/atom